JNd3 (Pm-3m), J = Pm, Eu, Dy and Ho (calculated, machine-learned potential, ±0.05 eV/atom)

| compound | a (Å) | formation energy (eV/atom) |
| --- | --- | --- |
| PmNd3 | 5.074 | 0.015 |
| EuNd3 | 5.181 | 0.104 |
| DyNd3 | 5.054 | 0.018 |
| HoNd3 | 5.052 | 0.021 |